# Relaxed crystal structures (calculated, ±0.7 kcal/mol per atom)

Mn2P5O15
Space group Pc (No. 7), 44 atoms in the conventional cell
Cell: a = 5.311 Å, b = 7.984 Å, c = 13.206 Å, β = 106.09 °
Mn ×2 at 0.9205 0.7122 0.0293; neighbours 6 O at 2.01–2.54 Å
Mn ×2 at 0.0831 0.7152 0.4716; neighbours 6 O at 1.90–2.29 Å
P ×2 at 0.0033 0.0714 0.7589; neighbours 4 O at 1.47–1.59 Å
P ×2 at 0.3585 0.1734 0.3913; neighbours 4 O at 1.47–1.62 Å
P ×2 at 0.4958 0.5190 0.3550; neighbours 4 O at 1.49–1.58 Å
P ×2 at 0.6678 0.1698 0.1107; neighbours 4 O at 1.48–1.61 Å
P ×2 at 0.4857 0.5018 0.1363; neighbours 4 O at 1.46–1.58 Å
O ×2 at 0.6603 0.6586 0.6742; neighbours 2 P at 1.58–1.61 Å
O ×2 at 0.6072 0.6146 0.0765; neighbours 1 P at 1.46 Å, 1 Mn at 2.08 Å
O ×2 at 0.0532 0.8151 0.1789; neighbours 1 P at 1.47 Å, 1 Mn at 2.07 Å
O ×2 at 0.7613 0.0484 0.2084; neighbours 2 P at 1.58 Å
O ×2 at 0.9381 0.8558 0.3538; neighbours 1 P at 1.51 Å, 1 Mn at 1.90 Å
O ×2 at 0.2466 0.9495 0.7940; neighbours 2 P at 1.58 Å
O ×2 at 0.7791 0.4923 0.9148; neighbours 1 P at 1.50 Å, 2 Mn at 2.29 Å
O ×2 at 0.4836 0.4098 0.7420; neighbours 2 P at 1.57 Å
O ×2 at 0.8741 0.8149 0.5546; neighbours 1 P at 1.49 Å, 1 Mn at 1.93 Å
O ×2 at 0.3956 0.8708 0.5512; neighbours 1 P at 1.48 Å, 1 Mn at 2.11 Å
O ×2 at 0.3644 0.3432 0.3248; neighbours 2 P at 1.57–1.62 Å
O ×2 at 0.3247 0.6276 0.3991; neighbours 1 P at 1.49 Å, 1 Mn at 1.93 Å
O ×2 at 0.2033 0.5473 0.5821; neighbours 1 P at 1.52 Å, 2 Mn at 1.95–2.54 Å
O ×2 at 0.1617 0.8043 0.9495; neighbours 1 P at 1.47 Å, 1 Mn at 2.01 Å
O ×2 at 0.6317 0.1254 0.4430; neighbours 1 P at 1.47 Å, 1 Mn at 2.09 Å
Volume 269.0 Å³ per formula unit, formation energy −1211 kcal/mol

Mn4P3O12
Space group Cc (No. 9), 76 atoms in the conventional cell
Cell: a = 14.388 Å, b = 8.643 Å, c = 9.429 Å, β = 120.01 °
Mn ×4 at 0.5359 0.3006 0.8375; neighbours 6 O at 2.07–2.40 Å
Mn ×4 at 0.6154 0.3605 0.5129; neighbours 5 O at 2.01–2.29 Å
Mn ×4 at 0.3965 0.9303 0.5831; neighbours 5 O at 1.86–2.02 Å
Mn ×4 at 0.7545 0.9560 0.5081; neighbours 4 O at 1.99–2.12 Å
P ×4 at 0.4876 0.4270 0.1425; neighbours 4 O at 1.52–1.54 Å
P ×4 at 0.2974 0.1191 0.6847; neighbours 4 O at 1.49–1.58 Å
P ×4 at 0.6154 0.0679 0.6329; neighbours 4 O at 1.51–1.55 Å
O ×4 at 0.9134 0.9356 0.6210; neighbours 1 P at 1.54 Å, 2 Mn at 1.99–2.24 Å
O ×4 at 0.4106 0.1278 0.6975; neighbours 1 P at 1.57 Å, 2 Mn at 1.97–2.20 Å
O ×4 at 0.4342 0.2803 0.1566; neighbours 1 P at 1.52 Å, 1 Mn at 1.93 Å
O ×4 at 0.5908 0.2273 0.6808; neighbours 1 P at 1.55 Å, 2 Mn at 2.09–2.13 Å
O ×4 at 0.3043 0.1352 0.8475; neighbours 1 P at 1.49 Å, 1 Mn at 2.02 Å
O ×4 at 0.0902 0.9625 0.3047; neighbours 1 P at 1.53 Å, 2 Mn at 2.01–2.27 Å
O ×4 at 0.5157 0.4294 0.0057; neighbours 1 P at 1.53 Å, 2 Mn at 2.07–2.29 Å
O ×4 at 0.2729 0.9471 0.6197; neighbours 1 P at 1.58 Å, 2 Mn at 1.98–2.10 Å
O ×4 at 0.7144 0.9959 0.7727; neighbours 1 P at 1.51 Å, 1 Mn at 2.04 Å
O ×4 at 0.6375 0.1069 0.4922; neighbours 1 P at 1.55 Å, 2 Mn at 2.08–2.24 Å
O ×4 at 0.5174 0.0402 0.0632; neighbours 1 P at 1.54 Å, 1 Mn at 1.86 Å
O ×4 at 0.7181 0.2700 0.0538; neighbours 1 P at 1.53 Å, 2 Mn at 2.12–2.40 Å
Volume 253.8 Å³ per formula unit, formation energy −1041 kcal/mol

Mn4P3O12
Space group Cc (No. 9), 76 atoms in the conventional cell
Cell: a = 15.098 Å, b = 8.157 Å, c = 9.480 Å, β = 124.62 °
Mn ×4 at 0.9638 0.7472 0.1545; neighbours 6 O at 2.13–2.25 Å
Mn ×4 at 0.1965 0.0296 0.4097; neighbours 5 O at 1.90–2.04 Å
Mn ×4 at 0.5968 0.0375 0.9947; neighbours 4 O at 2.02–2.14 Å
Mn ×4 at 0.3698 0.6016 0.9384; neighbours 6 O at 2.05–2.39 Å
P ×4 at 0.2197 0.6581 0.3648; neighbours 4 O at 1.52–1.55 Å
P ×4 at 0.3709 0.9301 0.8362; neighbours 4 O at 1.50–1.56 Å
P ×4 at 0.0108 0.1149 0.3512; neighbours 4 O at 1.49–1.58 Å
O ×4 at 0.4789 0.5915 0.4762; neighbours 1 P at 1.52 Å, 2 Mn at 2.16–2.25 Å
O ×4 at 0.6171 0.2806 0.9319; neighbours 1 P at 1.58 Å, 2 Mn at 2.04–2.14 Å
O ×4 at 0.3146 0.0089 0.1552; neighbours 1 P at 1.50 Å, 1 Mn at 1.99 Å
O ×4 at 0.9243 0.1817 0.1805; neighbours 1 P at 1.49 Å, 1 Mn at 2.05 Å
O ×4 at 0.4478 0.9407 0.4707; neighbours 1 P at 1.55 Å, 2 Mn at 2.14–2.23 Å
O ×4 at 0.3179 0.6191 0.5426; neighbours 1 P at 1.52 Å, 2 Mn at 2.13–2.39 Å
O ×4 at 0.5580 0.5501 0.8351; neighbours 1 P at 1.57 Å, 2 Mn at 1.90–2.22 Å
O ×4 at 0.2166 0.8384 0.3167; neighbours 1 P at 1.53 Å, 1 Mn at 1.90 Å
O ×4 at 0.6133 0.8822 0.8451; neighbours 1 P at 1.54 Å, 2 Mn at 2.02–2.20 Å
O ×4 at 0.4424 0.7819 0.8629; neighbours 1 P at 1.54 Å, 2 Mn at 2.18 Å
O ×4 at 0.2899 0.8539 0.8704; neighbours 1 P at 1.56 Å, 2 Mn at 1.90–2.28 Å
O ×4 at 0.2268 0.5428 0.2418; neighbours 1 P at 1.55 Å, 2 Mn at 2.03–2.22 Å
Volume 240.2 Å³ per formula unit, formation energy −1046 kcal/mol

---

### Mn2P4O13
Space group C2/c (No. 15), 76 atoms in the conventional cell
Cell: a = 12.853 Å, b = 6.130 Å, c = 13.249 Å, β = 110.43 °
Mn ×8; neighbours 5 O at 1.88–2.06 Å
P ×8; neighbours 4 O at 1.47–1.59 Å
P ×8; neighbours 4 O at 1.51–1.59 Å
O ×8; neighbours 1 P at 1.51 Å, 1 Mn at 1.94 Å
O ×8; neighbours 1 P at 1.47 Å, 1 Mn at 2.06 Å
O ×8; neighbours 2 P at 1.57–1.59 Å
O ×8; neighbours 1 P at 1.51 Å, 1 Mn at 1.88 Å
O ×8; neighbours 1 P at 1.51 Å, 1 Mn at 1.88 Å
O ×8; neighbours 1 P at 1.51 Å, 1 Mn at 1.89 Å
O ×4; neighbours 2 P at 1.59 Å
Volume 244.6 Å³ per formula unit, formation energy -1035 kcal/mol

---

### Mn2P4O13
Space group C222_1 (No. 20), 76 atoms in the conventional cell
Cell: a = 6.859 Å, b = 15.540 Å, c = 8.193 Å
Mn ×8; neighbours 6 O at 1.86–2.41 Å
P ×8; neighbours 4 O at 1.48–1.57 Å
P ×8; neighbours 4 O at 1.48–1.63 Å
O ×8; neighbours 1 P at 1.48 Å, 1 Mn at 1.90 Å
O ×4; neighbours 2 P at 1.57 Å
O ×8; neighbours 2 P at 1.57–1.63 Å
O ×8; neighbours 1 P at 1.49 Å, 1 Mn at 1.94 Å
O ×8; neighbours 1 P at 1.48 Å, 1 Mn at 2.14 Å
O ×8; neighbours 1 P at 1.53 Å, 2 Mn at 1.95–2.41 Å
O ×8; neighbours 1 P at 1.51 Å, 1 Mn at 1.86 Å
Volume 218.3 Å³ per formula unit, formation energy -1021 kcal/mol

---

### MnPO4
Space group P2_1/c (No. 14), 24 atoms in the conventional cell
Cell: a = 5.774 Å, b = 7.228 Å, c = 8.876 Å, β = 117.75 °
Mn ×4; neighbours 5 O at 1.85–2.10 Å
P ×4; neighbours 4 O at 1.50–1.58 Å
O ×4; neighbours 1 P at 1.53 Å, 1 Mn at 1.85 Å
O ×4; neighbours 1 P at 1.50 Å, 1 Mn at 1.89 Å
O ×4; neighbours 1 P at 1.51 Å, 1 Mn at 1.88 Å
O ×4; neighbours 1 P at 1.58 Å, 2 Mn at 1.94–2.10 Å
Volume 82.0 Å³ per formula unit, formation energy -317 kcal/mol

---

### MnPO4
Space group Pnma (No. 62), 24 atoms in the conventional cell
Cell: a = 9.607 Å, b = 5.874 Å, c = 4.757 Å
Mn ×4; neighbours 6 O at 1.85–2.26 Å
P ×4; neighbours 4 O at 1.52–1.55 Å
O ×4; neighbours 1 P at 1.52 Å, 1 Mn at 1.85 Å
O ×4; neighbours 1 P at 1.52 Å, 1 Mn at 1.87 Å
O ×8; neighbours 1 P at 1.55 Å, 2 Mn at 1.99–2.26 Å
Volume 67.1 Å³ per formula unit, formation energy -324 kcal/mol

---

### Mn7P8O28
Space group C222_1 (No. 20), 172 atoms in the conventional cell
Cell: a = 8.545 Å, b = 9.832 Å, c = 23.349 Å
Mn ×4; neighbours 6 O at 2.10–2.28 Å
Mn ×8; neighbours 6 O at 2.12–2.53 Å
Mn ×4; neighbours 6 O at 2.17–2.24 Å
Mn ×8; neighbours 6 O at 1.83–2.17 Å
Mn ×4; neighbours 6 O at 2.04–2.28 Å
P ×8; neighbours 4 O at 1.52–1.58 Å
P ×8; neighbours 4 O at 1.48–1.61 Å
P ×8; neighbours 4 O at 1.49–1.62 Å
P ×8; neighbours 4 O at 1.50–1.58 Å
O ×8; neighbours 1 P at 1.52 Å, 2 Mn at 2.15–2.28 Å
O ×8; neighbours 2 P at 1.58–1.61 Å
O ×8; neighbours 1 P at 1.51 Å, 2 Mn at 2.13–2.17 Å
O ×8; neighbours 1 P at 1.49 Å, 1 Mn at 1.98 Å
O ×8; neighbours 1 P at 1.50 Å, 2 Mn at 2.10–2.53 Å
O ×8; neighbours 1 P at 1.53 Å, 2 Mn at 2.11–2.24 Å
O ×8; neighbours 1 P at 1.48 Å, 1 Mn at 2.04 Å
O ×8; neighbours 1 P at 1.53 Å, 2 Mn at 2.17–2.21 Å
O ×8; neighbours 1 P at 1.53 Å, 2 Mn at 2.08–2.14 Å
O ×8; neighbours 1 P at 1.51 Å, 2 Mn at 2.15–2.17 Å
O ×8; neighbours 1 P at 1.54 Å, 1 Mn at 1.83 Å
O ×8; neighbours 2 P at 1.58–1.62 Å
O ×8; neighbours 1 P at 1.54 Å, 2 Mn at 1.93–2.24 Å
O ×8; neighbours 1 P at 1.51 Å, 2 Mn at 2.12–2.28 Å
Volume 490.4 Å³ per formula unit, formation energy -2456 kcal/mol

---

### MnP3O9
Space group Cc (No. 9), 52 atoms in the conventional cell
Cell: a = 11.311 Å, b = 6.528 Å, c = 9.591 Å, β = 91.10 °
Mn ×4; neighbours 6 O at 1.90–2.12 Å
P ×4; neighbours 4 O at 1.47–1.59 Å
P ×4; neighbours 4 O at 1.48–1.58 Å
P ×4; neighbours 4 O at 1.47–1.59 Å
O ×4; neighbours 2 P at 1.57–1.59 Å
O ×4; neighbours 1 P at 1.47 Å, 1 Mn at 2.12 Å
O ×4; neighbours 1 P at 1.50 Å, 1 Mn at 1.90 Å
O ×4; neighbours 1 P at 1.48 Å, 1 Mn at 1.94 Å
O ×4; neighbours 1 P at 1.49 Å, 1 Mn at 1.93 Å
O ×4; neighbours 2 P at 1.58 Å
O ×4; neighbours 2 P at 1.58 Å
O ×4; neighbours 1 P at 1.47 Å, 1 Mn at 2.12 Å
O ×4; neighbours 1 P at 1.50 Å, 1 Mn at 1.91 Å
Volume 177.0 Å³ per formula unit, formation energy -704 kcal/mol

---

### MnP3O9
Space group P2_12_12_1 (No. 19), 52 atoms in the conventional cell
Cell: a = 8.227 Å, b = 8.288 Å, c = 8.779 Å
Mn ×4; neighbours 6 O at 1.90–2.21 Å
P ×4; neighbours 4 O at 1.49–1.58 Å
P ×4; neighbours 4 O at 1.47–1.60 Å
P ×4; neighbours 4 O at 1.47–1.60 Å
O ×4; neighbours 1 P at 1.50 Å, 1 Mn at 1.90 Å
O ×4; neighbours 2 P at 1.58 Å
O ×4; neighbours 1 P at 1.49 Å, 1 Mn at 1.92 Å
O ×4; neighbours 1 P at 1.47 Å, 1 Mn at 2.12 Å
O ×4; neighbours 1 P at 1.49 Å, 1 Mn at 1.95 Å
O ×4; neighbours 2 P at 1.58–1.60 Å
O ×4; neighbours 1 P at 1.47 Å, 1 Mn at 2.21 Å
O ×4; neighbours 1 P at 1.50 Å, 1 Mn at 1.90 Å
O ×4; neighbours 2 P at 1.58–1.60 Å
Volume 149.7 Å³ per formula unit, formation energy -710 kcal/mol

---

### MnPO4
Space group P-1 (No. 2), 12 atoms in the conventional cell
Cell: a = 4.975 Å, b = 5.064 Å, c = 6.105 Å, α = 78.96 °, β = 88.89 °, γ = 73.36 °
Mn ×2; neighbours 5 O at 1.85–2.00 Å
P ×2; neighbours 4 O at 1.50–1.58 Å
O ×2; neighbours 1 P at 1.54 Å, 1 Mn at 1.85 Å
O ×2; neighbours 1 P at 1.50 Å, 1 Mn at 1.99 Å
O ×2; neighbours 1 P at 1.58 Å, 2 Mn at 1.97–2.00 Å
O ×2; neighbours 1 P at 1.52 Å, 1 Mn at 1.86 Å
Volume 72.3 Å³ per formula unit, formation energy -321 kcal/mol